# Relaxed crystal structures (computed, ±5 kJ/mol per atom)

### LaIrIn5
Space group P4/mmm (No. 123), 7 atoms in the conventional cell
Cell: a = 4.658 Å, c = 7.517 Å
La ×1 at 0.0000 0.0000 0.0000
In ×4 at 0.5000 0.0000 0.6934
In ×1 at 0.5000 0.5000 0.0000
Ir ×1 at 0.0000 0.0000 0.5000
Volume 163.1 Å³ per formula unit, formation energy −354 kJ/mol

### LiIrIn2
Space group Fm-3m (No. 225), 16 atoms in the conventional cell
Cell: a = 6.411 Å
Li ×4 at 0.0000 0.0000 0.0000
In ×8 at 0.2500 0.7500 0.2500
Ir ×4 at 0.5000 0.0000 0.0000
Volume 65.9 Å³ per formula unit, formation energy −142 kJ/mol

### Li2IrIn
Space group F-43m (No. 216), 16 atoms in the conventional cell
Cell: a = 6.224 Å
Li ×4 at 0.0000 0.0000 0.0000
Li ×4 at 0.7500 0.7500 0.7500
In ×4 at 0.2500 0.7500 0.7500
Ir ×4 at 0.5000 0.0000 0.0000
Volume 60.3 Å³ per formula unit, formation energy −88 kJ/mol

### NdIrIn2
Space group Cmcm (No. 63), 16 atoms in the conventional cell
Cell: a = 4.367 Å, b = 10.204 Å, c = 7.838 Å
Nd ×4 at 0.0000 0.0703 0.2500
In ×8 at 0.0000 0.3558 0.0514
Ir ×4 at 0.0000 0.2157 0.7500
Volume 87.3 Å³ per formula unit, formation energy −259 kJ/mol

### PrIrIn5
Space group P4/mmm (No. 123), 7 atoms in the conventional cell
Cell: a = 4.622 Å, c = 7.452 Å
Pr ×1 at 0.0000 0.0000 0.0000
In ×1 at 0.5000 0.5000 0.0000
In ×4 at 0.5000 0.0000 0.6963
Ir ×1 at 0.0000 0.0000 0.5000
Volume 159.2 Å³ per formula unit, formation energy −361 kJ/mol

### ScIr2In
Space group Fm-3m (No. 225), 16 atoms in the conventional cell
Cell: a = 6.372 Å
Sc ×4 at 0.0000 0.0000 0.0000
In ×4 at 0.0000 0.0000 0.5000
Ir ×8 at 0.2500 0.7500 0.7500
Volume 64.7 Å³ per formula unit, formation energy −273 kJ/mol

# Relaxed crystal structures (±0.05 eV/atom)

### Sc25Ir7In
Space group Fm-3 (No. 202), 264 atoms in the conventional cell
Cell: a = 17.599 Å
Sc ×24 at 0.7126 0.5000 0.0000; neighbours 3 Ir at 2.70–3.74 Å, 10 Sc at 3.02–3.31 Å
Sc ×48 at 0.5000 0.0899 0.8585; neighbours 2 Ir at 2.74–2.95 Å, 10 Sc at 3.02–3.28 Å
Sc ×96 at 0.0926 0.2587 0.1571; neighbours 3 Ir at 2.68–3.16 Å, 10 Sc at 3.14–3.61 Å, 1 In at 3.22 Å
Sc ×32 at 0.0908 0.0908 0.0908; neighbours 4 Ir at 2.77–2.94 Å, 9 Sc at 3.11–3.19 Å
In ×8 at 0.2500 0.2500 0.2500; neighbours 12 Sc at 3.22 Å
Ir ×48 at 0.5000 0.1532 0.7165; neighbours 10 Sc at 2.68–3.16 Å
Ir ×4 at 0.0000 0.0000 0.0000; neighbours 14 Sc at 2.77–3.74 Å
Ir ×4 at 0.5000 0.0000 0.0000; neighbours 12 Sc at 2.95 Å
Volume 681.3 Å³ per formula unit, formation energy -0.569 eV/atom

---

### IrInSi
Space group F-43m (No. 216), 12 atoms in the conventional cell
Cell: a = 6.101 Å
In ×4 at 0.7500 0.7500 0.2500; neighbours 4 Ir at 2.64 Å, 4 Si at 2.64 Å
Si ×4 at 0.0000 0.0000 0.0000; neighbours 4 In at 2.64 Å, 6 Ir at 3.05 Å
Ir ×4 at 0.0000 0.0000 0.5000; neighbours 4 In at 2.64 Å, 6 Si at 3.05 Å
Volume 56.8 Å³ per formula unit, formation energy 0.766 eV/atom

---

### SmIrIn
Space group P-62m (No. 189), 9 atoms in the conventional cell
Cell: a = 7.412 Å, c = 4.024 Å
Sm ×3 at 0.5903 0.5903 0.5000; neighbours 5 Ir at 3.01–3.04 Å, 6 In at 3.21–3.33 Å, 6 Sm at 3.88–4.02 Å
In ×3 at 0.0000 0.7480 0.0000; neighbours 4 Ir at 2.75–2.82 Å, 6 Sm at 3.21–3.33 Å, 2 In at 3.24 Å
Ir ×1 at 0.0000 0.0000 0.5000; neighbours 6 In at 2.75 Å, 3 Sm at 3.04 Å
Ir ×2 at 0.6667 0.3333 0.0000; neighbours 3 In at 2.82 Å, 6 Sm at 3.01 Å
Volume 63.8 Å³ per formula unit, formation energy -0.746 eV/atom

---

### SmIrIn2
Space group Cmcm (No. 63), 16 atoms in the conventional cell
Cell: a = 4.328 Å, b = 10.194 Å, c = 7.825 Å
Sm ×4 at 0.0000 0.0708 0.7500; neighbours 5 Ir at 2.93–4.19 Å, 10 In at 3.28–3.45 Å, 4 Sm at 4.17–4.33 Å
In ×8 at 0.0000 0.3566 0.5510; neighbours 3 Ir at 2.75 Å, 4 In at 3.03–3.17 Å, 5 Sm at 3.28–3.45 Å
Ir ×4 at 0.0000 0.2166 0.2500; neighbours 6 In at 2.75 Å, 5 Sm at 2.93–4.19 Å
Volume 86.3 Å³ per formula unit, formation energy -0.670 eV/atom